# Crystal structures (calculated, ±1.2 kcal/mol per atom)

### K2H13B10O2
Space group P-1 (No. 2), 54 atoms in the conventional cell
Cell: a = 6.940 Å, b = 7.563 Å, c = 10.406 Å, α = 76.50 °, β = 89.53 °, γ = 82.39 °
K ×2 at 0.2965 0.7608 0.0640; neighbours 7 H at 2.62–2.91 Å, 1 O at 2.70 Å, 10 B at 3.09–3.53 Å
K ×2 at 0.2782 0.1049 0.6351; neighbours 5 H at 2.58–2.83 Å, 2 O at 2.79–2.83 Å, 8 B at 3.12–3.54 Å
B ×2 at 0.7222 0.9639 0.6572; neighbours 1 H at 1.19 Å, 4 B at 1.69 Å, 2 K at 3.12–3.20 Å
B ×2 at 0.8966 0.9629 0.7702; neighbours 1 H at 1.20 Å, 5 B at 1.69–1.82 Å, 2 K at 3.17 Å
B ×2 at 0.9203 0.8057 0.6606; neighbours 1 H at 1.20 Å, 5 B at 1.69–1.83 Å, 2 K at 3.27–3.54 Å
B ×2 at 0.6799 0.7425 0.7071; neighbours 1 H at 1.20 Å, 5 B at 1.70–1.83 Å, 1 K at 3.50 Å
B ×2 at 0.6571 0.8990 0.8169; neighbours 1 H at 1.20 Å, 5 B at 1.70–1.82 Å, 2 K at 3.16–3.25 Å
B ×2 at 0.0508 0.7439 0.8178; neighbours 1 H at 1.20 Å, 5 B at 1.72–1.82 Å, 2 K at 3.12–3.50 Å
B ×2 at 0.8974 0.5889 0.7746; neighbours 1 H at 1.20 Å, 5 B at 1.72–1.82 Å, 1 K at 3.23 Å
B ×2 at 0.7133 0.6573 0.8843; neighbours 1 H at 1.19 Å, 5 B at 1.72–1.81 Å, 2 K at 3.09–3.53 Å
B ×2 at 0.8659 0.8114 0.9283; neighbours 1 H at 1.20 Å, 5 B at 1.71–1.82 Å, 2 K at 3.25–3.30 Å
B ×2 at 0.9506 0.5856 0.9363; neighbours 5 B at 1.70–1.72 Å, 2 K at 3.32 Å
H ×2 at 0.6539 0.0859 0.5683; neighbours 1 B at 1.19 Å, 2 K at 2.69–2.83 Å
H ×2 at 0.9635 0.1013 0.7687; neighbours 1 B at 1.20 Å, 2 K at 2.58–2.77 Å
H ×2 at 0.0122 0.8088 0.5620; neighbours 1 B at 1.20 Å, 1 K at 2.79 Å
H ×2 at 0.5603 0.6857 0.6509; neighbours 1 B at 1.20 Å
H ×2 at 0.5180 0.9789 0.8579; neighbours 1 B at 1.20 Å, 2 K at 2.76 Å
H ×2 at 0.2237 0.7446 0.8151; neighbours 1 B at 1.20 Å, 1 K at 2.68 Å
H ×2 at 0.9346 0.4498 0.7372; neighbours 1 B at 1.20 Å, 1 K at 2.91 Å
H ×2 at 0.5876 0.5809 0.9421; neighbours 1 B at 1.19 Å, 2 K at 2.62–2.75 Å
H ×2 at 0.1247 0.1296 0.9750; neighbours 1 B at 1.20 Å, 1 K at 2.83 Å
H ×2 at 0.2671 0.3802 0.8507; neighbours 1 O at 0.97 Å
H ×2 at 0.3492 0.4354 0.7123; neighbours 1 O at 0.97 Å
H ×2 at 0.8694 0.4185 0.4589; neighbours 1 O at 0.97 Å
H ×2 at 0.7478 0.4983 0.5612; neighbours 1 O at 0.96 Å
O ×2 at 0.6333 0.6583 0.2063; neighbours 2 H at 0.97 Å, 2 K at 2.70–2.83 Å
O ×2 at 0.2305 0.4836 0.5323; neighbours 2 H at 0.96 Å, 1 K at 2.79 Å
Volume 263.1 Å³ per formula unit, formation energy -304 kcal/mol

---

### KScHBP2O9
Space group P-1 (No. 2), 30 atoms in the conventional cell
Cell: a = 5.244 Å, b = 8.266 Å, c = 8.296 Å, α = 88.84 °, β = 79.76 °, γ = 86.90 °
K ×2 at 0.7207 0.3205 0.1193; neighbours 10 O at 2.80–3.11 Å
Sc ×2 at 0.2790 0.1975 0.8018; neighbours 6 O at 2.05–2.14 Å
B ×2 at 0.8912 0.7298 0.5608; neighbours 4 O at 1.45–1.48 Å
P ×2 at 0.7859 0.9423 0.8074; neighbours 4 O at 1.51–1.56 Å
P ×2 at 0.8067 0.4269 0.7019; neighbours 4 O at 1.51–1.55 Å
H ×2 at 0.5879 0.8734 0.5226; neighbours 1 O at 0.97 Å
O ×2 at 0.5605 0.3656 0.8012; neighbours 1 P at 1.51 Å, 1 Sc at 2.08 Å, 2 K at 2.92–2.94 Å
O ×2 at 0.7199 0.8054 0.4562; neighbours 1 H at 0.97 Å, 1 B at 1.46 Å, 1 Sc at 2.14 Å
O ×2 at 0.4642 0.0037 0.2543; neighbours 1 P at 1.53 Å, 1 Sc at 2.09 Å, 1 K at 3.11 Å
O ×2 at 0.0329 0.4096 0.7936; neighbours 1 P at 1.52 Å, 1 Sc at 2.13 Å, 2 K at 2.81–3.00 Å
O ×2 at 0.0295 0.1519 0.3324; neighbours 1 B at 1.46 Å, 1 P at 1.56 Å, 1 K at 2.89 Å
O ×2 at 0.0666 0.9173 0.1508; neighbours 1 P at 1.51 Å, 1 Sc at 2.06 Å, 1 K at 3.03 Å
O ×2 at 0.1283 0.6621 0.4638; neighbours 1 B at 1.45 Å, 1 P at 1.55 Å
O ×2 at 0.2775 0.1756 0.0486; neighbours 1 P at 1.53 Å, 1 Sc at 2.05 Å, 2 K at 2.83–3.06 Å
O ×2 at 0.2579 0.3932 0.3359; neighbours 1 B at 1.48 Å, 1 P at 1.55 Å, 1 K at 2.80 Å
Volume 176.7 Å³ per formula unit, formation energy -963 kcal/mol

---

### K2SrH28B8O28
Space group Pna2_1 (No. 33), 268 atoms in the conventional cell
Cell: a = 16.566 Å, b = 12.868 Å, c = 11.475 Å
K: neighbours 6 to 7 O at 2.63–3.06 Å
Sr: neighbours 8 O at 2.55–2.72 Å
B: neighbours 3 to 4 O at 1.36–1.51 Å
H: neighbours 1 O at 0.96–0.99 Å
O: neighbours 0 to 2 B at 1.36–1.51 Å, 0 to 2 K at 2.63–3.06 Å, 0 to 2 H at 0.96–0.99 Å, 0 to 1 Sr at 2.55–2.72 Å
Volume 611.5 Å³ per formula unit, formation energy -2718 kcal/mol

---

### KYB4H16
Space group Cmcm (No. 63), 88 atoms in the conventional cell
Cell: a = 8.232 Å, b = 12.282 Å, c = 9.404 Å
K ×4 at 0.0000 0.5000 0.0000; neighbours 18 H at 2.64–3.26 Å, 6 B at 3.17 Å
Y ×4 at 0.0000 0.1341 0.7500; neighbours 12 H at 2.28–2.33 Å, 4 B at 2.45–2.47 Å
B ×8 at 0.0000 0.2430 0.5315; neighbours 4 H at 1.20–1.24 Å, 1 Y at 2.45 Å, 1 K at 3.17 Å
B ×8 at 0.7596 0.0134 0.7500; neighbours 4 H at 1.20–1.23 Å, 1 Y at 2.47 Å, 2 K at 3.18 Å
H ×16 at 0.8796 0.2620 0.6064; neighbours 1 B at 1.24 Å, 1 Y at 2.30 Å, 1 K at 3.24 Å
H ×16 at 0.8454 0.9986 0.6447; neighbours 1 B at 1.23 Å, 1 Y at 2.32 Å, 1 K at 3.15 Å
H ×8 at 0.0000 0.2932 0.4227; neighbours 1 B at 1.20 Å, 1 K at 2.64 Å
H ×8 at 0.0000 0.1443 0.5083; neighbours 1 B at 1.23 Å, 1 Y at 2.28 Å
H ×8 at 0.6454 0.9532 0.7500; neighbours 1 B at 1.20 Å, 2 K at 2.70 Å
H ×8 at 0.7190 0.1101 0.7500; neighbours 1 B at 1.23 Å, 1 Y at 2.33 Å, 2 K at 3.26 Å
Volume 237.7 Å³ per formula unit, formation energy -173 kcal/mol

---

### LaB3H12
Space group Pa-3 (No. 205), 128 atoms in the conventional cell
Cell: a = 11.365 Å
La ×8 at 0.7849 0.7151 0.2849; neighbours 12 H at 2.42–2.46 Å, 6 B at 2.89 Å
B ×24 at 0.2537 0.0356 0.6865; neighbours 4 H at 1.22 Å, 2 La at 2.89 Å
H ×24 at 0.2736 0.5305 0.1037; neighbours 1 B at 1.22 Å, 1 La at 2.45 Å
H ×24 at 0.3339 0.1073 0.6909; neighbours 1 B at 1.22 Å, 1 La at 2.44 Å
H ×24 at 0.9186 0.3299 0.8423; neighbours 1 B at 1.22 Å, 1 La at 2.46 Å
H ×24 at 0.7503 0.5155 0.2187; neighbours 1 B at 1.22 Å, 1 La at 2.42 Å
Volume 183.5 Å³ per formula unit, formation energy -114 kcal/mol
Same arrangement of atoms: YB3H12, LuB3H12, CeB3H12

---

### LaH5B5NO14
Space group P2_1/c (No. 14), 104 atoms in the conventional cell
Cell: a = 6.494 Å, b = 15.596 Å, c = 12.290 Å, β = 121.50 °
La ×4 at 0.1762 0.6964 0.3288; neighbours 10 O at 2.53–2.66 Å
B ×4 at 0.8280 0.9639 0.0906; neighbours 3 O at 1.36–1.38 Å
B ×4 at 0.6223 0.8411 0.1138; neighbours 4 O at 1.46–1.48 Å
B ×4 at 0.8552 0.8253 0.0112; neighbours 4 O at 1.44–1.49 Å
B ×4 at 0.2949 0.7969 0.1512; neighbours 3 O at 1.35–1.40 Å
B ×4 at 0.7001 0.7547 0.3024; neighbours 3 O at 1.35–1.38 Å
H ×4 at 0.9820 0.0601 0.0669; neighbours 1 O at 0.99 Å
H ×4 at 0.6896 0.6669 0.0692; neighbours 1 O at 0.97 Å
H ×4 at 0.7930 0.5731 0.0995; neighbours 1 O at 0.97 Å
H ×4 at 0.3389 0.5219 0.2748; neighbours 1 O at 0.97 Å
H ×4 at 0.3010 0.5716 0.1560; neighbours 1 O at 0.97 Å
N ×4 at 0.2512 0.9086 0.4250; neighbours 3 O at 1.23–1.28 Å
O ×4 at 0.8959 0.0488 0.1120; neighbours 1 H at 0.99 Å, 1 B at 1.38 Å, 1 La at 2.53 Å
O ×4 at 0.6913 0.9314 0.1349; neighbours 2 B at 1.36–1.46 Å
O ×4 at 0.8968 0.9171 0.0214; neighbours 2 B at 1.36–1.45 Å
O ×4 at 0.6360 0.8049 0.0086; neighbours 2 B at 1.44 Å, 1 La at 2.63 Å
O ×4 at 0.7805 0.7922 0.2323; neighbours 2 B at 1.35–1.48 Å, 1 La at 2.66 Å
O ×4 at 0.0670 0.7838 0.1235; neighbours 2 B at 1.35–1.49 Å, 1 La at 2.62 Å
O ×4 at 0.3660 0.8318 0.0759; neighbours 2 B at 1.35–1.48 Å, 1 La at 2.65 Å
O ×4 at 0.4650 0.7646 0.2713; neighbours 2 B at 1.38–1.40 Å, 1 La at 2.56 Å
O ×4 at 0.8589 0.7045 0.3992; neighbours 2 B at 1.35–1.46 Å, 1 La at 2.62 Å
O ×4 at 0.2736 0.8322 0.4678; neighbours 1 N at 1.28 Å, 1 La at 2.58 Å
O ×4 at 0.2475 0.9214 0.3254; neighbours 1 N at 1.23 Å
O ×4 at 0.2368 0.9685 0.4882; neighbours 1 N at 1.25 Å
O ×4 at 0.3301 0.5793 0.2415; neighbours 2 H at 0.97 Å, 1 La at 2.57 Å
O ×4 at 0.8098 0.6302 0.1352; neighbours 2 H at 0.97 Å, 1 La at 2.54 Å
Volume 265.3 Å³ per formula unit, formation energy -1256 kcal/mol